# Relaxed crystal structures (calculated, ±1.2 kcal/mol per atom)

Mg6CoSb
Space group Amm2 (No. 38), 16 atoms in the conventional cell
Cell: a = 4.875 Å, b = 6.188 Å, c = 10.785 Å
Mg ×4 at 0.0000 0.2423 0.0788; neighbours 2 Co at 2.77–3.45 Å, 8 Mg at 3.00–3.19 Å, 2 Sb at 3.07 Å
Mg ×2 at 0.0000 0.0000 0.3331; neighbours 10 Mg at 3.03–3.13 Å, 2 Co at 3.11 Å
Mg ×4 at 0.5000 0.7364 0.4070; neighbours 2 Co at 2.88 Å, 8 Mg at 2.93–3.26 Å, 2 Sb at 2.97–3.25 Å
Mg ×2 at 0.5000 0.0000 0.1657; neighbours 10 Mg at 3.01–3.15 Å, 2 Sb at 3.09 Å
Co ×2 at 0.0000 0.5000 0.3624; neighbours 10 Mg at 2.77–3.45 Å, 2 Sb at 3.22 Å
Sb ×2 at 0.5000 0.5000 0.1676; neighbours 10 Mg at 2.97–3.25 Å, 2 Co at 3.22 Å
Volume 162.7 Å³ per formula unit, formation energy 5 kcal/mol

Mg6CoSi
Space group P1 (No. 1), 8 atoms in the conventional cell
Cell: a = 5.085 Å, b = 5.336 Å, c = 6.327 Å, α = 76.10 °, β = 88.48 °, γ = 73.73 °
Mg ×1 at 0.1147 0.8720 0.5250; neighbours 2 Si at 2.69–2.72 Å, 1 Co at 2.70 Å, 9 Mg at 3.04–3.38 Å
Mg ×1 at 0.9898 0.2471 0.8937; neighbours 2 Co at 2.76–2.79 Å, 1 Si at 2.76 Å, 9 Mg at 2.98–3.44 Å
Mg ×1 at 0.9330 0.4720 0.2857; neighbours 1 Co at 2.62 Å, 1 Si at 2.72 Å, 9 Mg at 2.98–3.50 Å
Mg ×1 at 0.3708 0.6548 0.9856; neighbours 2 Co at 2.66–2.67 Å, 1 Si at 2.81 Å, 9 Mg at 3.04–3.51 Å
Mg ×1 at 0.5166 0.2287 0.6263; neighbours 1 Co at 2.66 Å, 2 Si at 2.77 Å, 10 Mg at 3.01–3.51 Å
Mg ×1 at 0.5725 0.0385 0.1868; neighbours 1 Co at 2.65 Å, 1 Si at 2.79 Å, 10 Mg at 2.99–3.50 Å
Co ×1 at 0.8356 0.7915 0.8928; neighbours 1 Si at 2.26 Å, 8 Mg at 2.62–2.79 Å
Si ×1 at 0.6669 0.6953 0.6040; neighbours 1 Co at 2.26 Å, 8 Mg at 2.69–2.81 Å
Volume 159.8 Å³ per formula unit, formation energy 2 kcal/mol

Mg14CoSi
Space group P-6m2 (No. 187), 16 atoms in the conventional cell
Cell: a = 6.206 Å, c = 9.838 Å
Mg ×3 at 0.6649 0.8324 0.0000; neighbours 10 Mg at 3.03–3.12 Å, 2 Co at 3.10 Å
Mg ×3 at 0.6663 0.8332 0.5000; neighbours 10 Mg at 3.03–3.11 Å, 2 Si at 3.10 Å
Mg ×6 at 0.8271 0.1729 0.2450; neighbours 1 Co at 2.96 Å, 10 Mg at 2.99–3.22 Å, 1 Si at 3.04 Å
Mg ×2 at 0.3333 0.6667 0.2512; neighbours 12 Mg at 3.03–3.10 Å
Co ×1 at 0.6667 0.3333 0.0000; neighbours 12 Mg at 2.96–3.10 Å
Si ×1 at 0.6667 0.3333 0.5000; neighbours 12 Mg at 3.04–3.10 Å
Volume 328.2 Å³ per formula unit, formation energy 28 kcal/mol

Mg6CoSn
Space group Amm2 (No. 38), 16 atoms in the conventional cell
Cell: a = 4.858 Å, b = 6.182 Å, c = 10.597 Å
Mg ×4 at 0.0000 0.2443 0.0817; neighbours 2 Co at 2.97–3.17 Å, 8 Mg at 3.01–3.16 Å, 2 Sn at 3.05 Å
Mg ×2 at 0.0000 0.5000 0.8344; neighbours 10 Mg at 3.00–3.07 Å, 2 Co at 3.09 Å
Mg ×4 at 0.5000 0.2373 0.9109; neighbours 2 Co at 2.93 Å, 8 Mg at 2.93–3.25 Å, 2 Sn at 2.94–3.20 Å
Mg ×2 at 0.5000 0.5000 0.6688; neighbours 10 Mg at 3.00–3.10 Å, 2 Sn at 3.09 Å
Co ×2 at 0.0000 0.5000 0.3406; neighbours 10 Mg at 2.93–3.17 Å, 2 Sn at 3.02 Å
Sn ×2 at 0.5000 0.5000 0.1708; neighbours 10 Mg at 2.94–3.20 Å, 2 Co at 3.02 Å
Volume 159.1 Å³ per formula unit, formation energy 9 kcal/mol

MgCo2Sn
Space group P4/mmm (No. 123), 4 atoms in the conventional cell
Cell: a = 4.213 Å, c = 3.182 Å
Mg ×1 at 0.5000 0.5000 0.0000; neighbours 8 Co at 2.64 Å, 4 Sn at 2.98 Å, 2 Mg at 3.18 Å
Co ×2 at 0.0000 0.5000 0.5000; neighbours 4 Mg at 2.64 Å, 4 Sn at 2.64 Å, 6 Co at 2.98–3.18 Å
Sn ×1 at 0.0000 0.0000 0.0000; neighbours 8 Co at 2.64 Å, 4 Mg at 2.98 Å, 2 Sn at 3.18 Å
Volume 56.5 Å³ per formula unit, formation energy -5 kcal/mol

Mg14CoSn
Space group Amm2 (No. 38), 32 atoms in the conventional cell
Cell: a = 10.073 Å, b = 6.279 Å, c = 10.818 Å
Mg ×2 at 0.0000 0.5000 0.6663; neighbours 12 Mg at 3.11–3.19 Å
Mg ×2 at 0.0000 0.0000 0.6653; neighbours 12 Mg at 3.09–3.25 Å
Mg ×4 at 0.5000 0.2505 0.9097; neighbours 2 Co at 3.01–3.24 Å, 8 Mg at 3.02–3.15 Å, 2 Sn at 3.05–3.21 Å
Mg ×4 at 0.0000 0.2524 0.9184; neighbours 12 Mg at 3.09–3.23 Å
Mg ×8 at 0.2656 0.2412 0.0861; neighbours 1 Co at 2.95 Å, 1 Sn at 3.00 Å, 10 Mg at 3.03–3.25 Å
Mg ×4 at 0.2590 0.5000 0.8297; neighbours 1 Co at 2.97 Å, 11 Mg at 3.02–3.22 Å
Mg ×4 at 0.2469 0.0000 0.8346; neighbours 11 Mg at 3.09–3.15 Å, 1 Sn at 3.12 Å
Co ×2 at 0.5000 0.5000 0.6717; neighbours 10 Mg at 2.95–3.24 Å, 2 Sn at 3.14 Å
Sn ×2 at 0.5000 0.0000 0.6685; neighbours 10 Mg at 3.00–3.21 Å, 2 Co at 3.14 Å
Volume 342.1 Å³ per formula unit, formation energy 12 kcal/mol